Crystal structures (computed, ±0.03 eV/atom)

GeN3F7
Space group P1 (No. 1), 22 atoms in the conventional cell
Cell: a = 4.197 Å, b = 9.478 Å, c = 9.683 Å, α = 93.39 °, β = 93.59 °, γ = 91.61 °
Ge ×1; neighbours 2 F at 1.76 Å
Ge ×1; neighbours 2 F at 1.76 Å
N ×1; neighbours 1 F at 1.32 Å
N ×1; neighbours 1 F at 1.32 Å
N ×1; neighbours 2 F at 1.34 Å
N ×1; neighbours 2 F at 1.34–1.36 Å
N ×1; neighbours 2 F at 1.34 Å
N ×1; neighbours 2 F at 1.34–1.36 Å
F ×1; neighbours 1 N at 1.32 Å
F ×1; neighbours 1 N at 1.32 Å
F ×1; neighbours 1 Ge at 1.76 Å
F ×1; neighbours 1 Ge at 1.76 Å
F ×1; neighbours 1 Ge at 1.76 Å
F ×1; neighbours 1 Ge at 1.76 Å
F ×1; neighbours 1 N at 1.35 Å
F ×1; neighbours 1 N at 1.34 Å
F ×1; neighbours 1 N at 1.34 Å
F ×1; neighbours 1 N at 1.36 Å
F ×1; neighbours 1 N at 1.36 Å
F ×1; neighbours 1 N at 1.34 Å
F ×1; neighbours 1 N at 1.34 Å
F ×1; neighbours 1 N at 1.35 Å
Volume 191.8 Å³ per formula unit, formation energy -0.285 eV/atom

GeN2OF6
Space group Fm-3m (No. 225), 40 atoms in the conventional cell
Cell: a = 7.940 Å
Ge ×4; neighbours 6 F at 1.79 Å
N ×8
O ×4
F ×24; neighbours 1 Ge at 1.79 Å
Volume 125.1 Å³ per formula unit, formation energy 0.117 eV/atom

Na2GeF6
Space group P-3m1 (No. 164), 27 atoms in the conventional cell
Cell: a = 9.314 Å, c = 4.535 Å
Na ×6; neighbours 6 F at 2.26–2.32 Å
Ge ×2; neighbours 6 F at 1.79 Å
Ge ×1; neighbours 6 F at 1.79 Å
F ×6; neighbours 1 Ge at 1.80 Å, 2 Na at 2.28 Å
F ×6; neighbours 1 Ge at 1.79 Å, 2 Na at 2.32 Å
F ×6; neighbours 1 Ge at 1.79 Å, 2 Na at 2.26 Å
Volume 113.6 Å³ per formula unit, formation energy -2.911 eV/atom
Same arrangement of atoms: Na2SiF6, Li2MnF6

Na2GeF6
Space group P321 (No. 150), 27 atoms in the conventional cell
Cell: a = 8.997 Å, c = 5.047 Å
Na ×3; neighbours 6 F at 2.28–2.40 Å
Na ×3; neighbours 6 F at 2.19–2.30 Å
Ge ×2; neighbours 6 F at 1.79 Å
Ge ×1; neighbours 6 F at 1.79 Å
F ×6; neighbours 1 Ge at 1.79 Å, 2 Na at 2.19–2.40 Å
F ×6; neighbours 1 Ge at 1.79 Å, 2 Na at 2.28–2.30 Å
F ×6; neighbours 1 Ge at 1.79 Å, 2 Na at 2.28–2.32 Å
Volume 117.9 Å³ per formula unit, formation energy -2.960 eV/atom
Same arrangement of atoms: Na2SiF6, Li2SiF6, Li2GeF6, Na2PtF6